# Crystal structure (computed, machine-learned potential, ±0.03 eV per atom)

K5NaFe2C12O24
Space group P4_332 (No. 212), 176 atoms in the conventional cell
Cell: a = 13.424 Å
K ×8 at 0.0826 0.5826 0.9174; neighbours 6 O at 2.68–2.89 Å
K ×12 at 0.7562 0.5062 0.8750; neighbours 10 O at 2.67–3.45 Å
Na ×4 at 0.8750 0.3750 0.1250; neighbours 6 O at 2.37 Å
Fe ×8 at 0.2402 0.7402 0.7598; neighbours 6 O at 2.00–2.02 Å
C ×24 at 0.2676 0.8006 0.9580; neighbours 2 O at 1.23–1.28 Å, 1 C at 1.55 Å
C ×24 at 0.3067 0.8881 0.8939; neighbours 2 O at 1.22–1.29 Å, 1 C at 1.55 Å
O ×24 at 0.2464 0.7225 0.9078; neighbours 1 C at 1.28 Å, 1 Fe at 2.00 Å, 1 K at 2.89 Å
O ×24 at 0.2985 0.8733 0.7990; neighbours 1 C at 1.29 Å, 1 Fe at 2.02 Å, 2 K at 2.85–3.03 Å
O ×24 at 0.2593 0.8102 0.0485; neighbours 1 C at 1.23 Å, 2 K at 2.67 Å
O ×24 at 0.3419 0.9619 0.9336; neighbours 1 C at 1.22 Å, 1 Na at 2.37 Å, 2 K at 2.85–3.45 Å
Volume 604.7 Å³ per formula unit, formation energy -69.81 eV per formula unit